## Mixtures of solids and their lowest-energy products at 0 K (computed)

Ga2Te3 + 2 Nd → 2 Ga + Nd2Te3   -634 ± 30 kJ/mol
AgCl + Re: no products of lower energy found
EuF3 + LaF3: no products of lower energy found
GaN + AlN: no products of lower energy found

* * *

3 CuCl2 + 2 Cr -> 3 Cu + 2 CrCl3   -452 ± 20 kJ/mol
Sb2S3 + 3 Eu -> 2 Sb + 3 EuS   -1287 ± 30 kJ/mol
Eu2O3 + Mn: no products of lower energy found
SnS + Yb2S3: no products of lower energy found
TcI4 + ErI3: no products of lower energy found
Tb2Te3 + Y2Te3: no products of lower energy found
Cs2Se + Nd -> 2 Cs + NdSe   -43 ± 15 kJ/mol
CoO + MgO -> MgCoO2   -3 ± 6 kJ/mol

* * *

3 Ta2O5 + 10 Ce -> 6 Ta + 5 Ce2O3
Formation energies (kJ/mol): Ta2O5 -2072.4; Ce 0.0; Ta 0.0; Ce2O3 -1810.0.
ΔE = 6×(0.0) + 5×(-1810.0) − 3×(-2072.4) − 10×(0.0) ≈ -2833 ± 60 kJ/mol

2 TiCl4 + Ni -> NiCl2 + 2 TiCl3
Formation energies (kJ/mol): TiCl4 -827.9; Ni 0.0; NiCl2 -312.4; TiCl3 -722.2.
ΔE = 1×(-312.4) + 2×(-722.2) − 2×(-827.9) − 1×(0.0) ≈ -101 ± 20 kJ/mol

MoO3 + CaO -> CaMoO4
Formation energies (kJ/mol): MoO3 -753; CaO -635; CaMoO4 -1558.
ΔE = 1×(-1558) − 1×(-753) − 1×(-635) = -170 ± 10 kJ/mol

PmCl3 + PaCl5: no products of lower energy found